## Relaxed crystal structures (computed, ±1.5 kcal/mol per atom)

### HfFe2
Space group Fd-3m (No. 227), 24 atoms in the conventional cell, origin choice 2
Cell: a = 7.010 Å
Hf ×8 at 0.3750 0.3750 0.3750; neighbours 12 Fe at 2.91 Å, 4 Hf at 3.04 Å
Fe ×16 at 0.5000 0.0000 0.5000; neighbours 6 Fe at 2.48 Å, 6 Hf at 2.91 Å
Volume 43.1 Å³ per formula unit, formation energy -22 kcal/mol

### PuSb
Space group Fm-3m (No. 225), 8 atoms in the conventional cell
Cell: a = 6.225 Å
Pu ×4 at 0.5000 0.0000 0.0000; neighbours 6 Sb at 3.11 Å, 12 Pu at 4.40 Å
Sb ×4 at 0.0000 0.0000 0.0000; neighbours 6 Pu at 3.11 Å
Volume 60.3 Å³ per formula unit, formation energy -47 kcal/mol

### Ti8C5
Space group R-3m (No. 166), 39 atoms in the conventional cell
Cell: a = 6.105 Å, c = 14.773 Å
Ti ×18 at 0.4959 0.5041 0.7540; neighbours 4 C at 2.10–2.15 Å, 12 Ti at 2.90–3.16 Å
Ti ×6 at 0.6667 0.3333 0.5789; neighbours 3 C at 2.11 Å, 12 Ti at 2.90–3.16 Å
C ×9 at 0.1667 0.3333 0.8333; neighbours 6 Ti at 2.10 Å
C ×3 at 0.6667 0.3333 0.8333; neighbours 6 Ti at 2.15 Å
C ×3 at 0.3333 0.6667 0.6667; neighbours 6 Ti at 2.15 Å
Volume 158.9 Å³ per formula unit, formation energy -234 kcal/mol

### U2Pd3PtAl6
Space group Pmm2 (No. 25), 12 atoms in the conventional cell
Cell: a = 4.177 Å, b = 5.355 Å, c = 9.277 Å
U ×1 at 0.5000 0.0000 0.0012; neighbours 5 Pd at 3.08–3.10 Å, 1 Pt at 3.08 Å, 12 Al at 3.39 Å, 2 U at 4.18 Å
U ×1 at 0.5000 0.5000 0.4988; neighbours 2 Pt at 3.09 Å, 4 Pd at 3.10 Å, 12 Al at 3.38–3.40 Å, 2 U at 4.18 Å
Al ×1 at 0.0000 0.0000 0.5004; neighbours 2 Pt at 2.60 Å, 2 Pd at 2.61 Å, 4 Al at 2.67 Å, 4 U at 3.40 Å
Al ×1 at 0.0000 0.5000 0.9994; neighbours 4 Pd at 2.59 Å, 4 Al at 2.68 Å, 4 U at 3.40 Å
Al ×2 at 0.0000 0.2504 0.2505; neighbours 2 Pt at 2.60 Å, 2 Pd at 2.61 Å, 4 Al at 2.67 Å, 4 U at 3.38 Å
Al ×2 at 0.0000 0.7496 0.7496; neighbours 4 Pd at 2.59 Å, 4 Al at 2.67 Å, 4 U at 3.40 Å
Pd ×1 at 0.5000 0.5000 0.8331; neighbours 6 Al at 2.60 Å, 3 Pd at 3.07 Å, 3 U at 3.10 Å
Pd ×1 at 0.5000 0.5000 0.1643; neighbours 6 Al at 2.59–2.61 Å, 1 Pd at 3.07 Å, 3 U at 3.08–3.10 Å, 2 Pt at 3.10 Å
Pd ×1 at 0.5000 0.0000 0.6691; neighbours 6 Al at 2.59–2.61 Å, 2 Pd at 3.08 Å, 3 U at 3.08–3.11 Å, 1 Pt at 3.11 Å
Pt ×1 at 0.5000 0.0000 0.3335; neighbours 6 Al at 2.60 Å, 3 U at 3.08 Å, 3 Pd at 3.10 Å
Volume 207.5 Å³ per formula unit, formation energy -205 kcal/mol

### VP2N2O8
Space group P4bm (No. 100), 26 atoms in the conventional cell
Cell: a = 8.317 Å, c = 4.944 Å
V ×2 at 0.0000 0.0000 0.3027; neighbours 5 O at 1.57–1.99 Å
P ×4 at 0.6308 0.1308 0.2616; neighbours 4 O at 1.48–1.63 Å
N ×4 at 0.2202 0.7202 0.8975; neighbours 1 O at 1.33 Å
O ×8 at 0.0585 0.2261 0.3924; neighbours 1 P at 1.48 Å, 1 V at 1.99 Å
O ×2 at 0.0000 0.5000 0.2092; neighbours 2 P at 1.56 Å
O ×2 at 0.0000 0.0000 0.9842; neighbours 1 V at 1.57 Å
O ×4 at 0.6684 0.1684 0.9453; neighbours 1 N at 1.33 Å, 1 P at 1.63 Å
Volume 171.0 Å³ per formula unit, formation energy -394 kcal/mol

### CoMn4O8
Space group C2/m (No. 12), 26 atoms in the conventional cell
Cell: a = 10.047 Å, b = 5.636 Å, c = 5.942 Å, β = 121.62 °
Mn ×2 at 0.0000 0.5000 0.0000; neighbours 6 O at 2.15–2.19 Å
Mn ×2 at 0.5000 0.5000 0.5000; neighbours 6 O at 1.94–2.16 Å
Mn ×4 at 0.2500 0.7500 0.5000; neighbours 6 O at 1.89–1.91 Å, 2 Mn at 2.82 Å
Co ×2 at 0.0000 0.5000 0.5000; neighbours 6 O at 1.91–1.93 Å
O ×4 at 0.2258 0.5000 0.6909; neighbours 2 Mn at 1.90 Å, 1 Co at 1.93 Å
O ×8 at 0.4734 0.2472 0.6939; neighbours 3 Mn at 1.91–2.19 Å, 1 Co at 1.91 Å
O ×4 at 0.2522 0.0000 0.7151; neighbours 4 Mn at 1.89–2.16 Å
Volume 143.3 Å³ per formula unit, formation energy -536 kcal/mol

---

## Relaxed crystal structures (±0.07 eV/atom)

### MgV2O4
Space group Cm (No. 8), 14 atoms in the conventional cell
Cell: a = 5.159 Å, b = 3.019 Å, c = 9.531 Å, β = 101.27 °
Mg ×2 at 0.6019 0.0000 0.7569; neighbours 6 O at 2.08–2.16 Å
V ×2 at 0.0293 0.5000 0.4712; neighbours 6 O at 1.87–2.29 Å
V ×2 at 0.0396 0.0000 0.0291; neighbours 6 O at 1.88–2.23 Å
O ×2 at 0.1707 0.0000 0.3875; neighbours 3 V at 1.87–1.92 Å
O ×2 at 0.2391 0.5000 0.1127; neighbours 3 V at 1.88–1.91 Å
O ×2 at 0.3944 0.5000 0.6233; neighbours 3 Mg at 2.12–2.16 Å, 3 V at 2.14–2.29 Å
O ×2 at 0.3137 0.0000 0.8817; neighbours 3 Mg at 2.08–2.09 Å, 3 V at 2.18–2.23 Å
Volume 72.8 Å³ per formula unit, formation energy -2.524 eV/atom

### Na3Pu
Space group P6_3/mmc (No. 194), 8 atoms in the conventional cell
Cell: a = 7.475 Å, c = 6.063 Å
Na ×6 at 0.3298 0.1649 0.7500; neighbours 8 Na at 3.70–3.78 Å, 4 Pu at 3.73 Å
Pu ×2 at 0.6667 0.3333 0.2500; neighbours 12 Na at 3.73 Å
Volume 146.7 Å³ per formula unit, formation energy 0.421 eV/atom

### Ca5Ge2N6
Space group C2/c (No. 15), 52 atoms in the conventional cell
Cell: a = 10.149 Å, b = 6.015 Å, c = 12.952 Å, β = 99.67 °
Ca ×8 at 0.5736 0.2455 0.5049; neighbours 6 N at 2.46–3.10 Å
Ca ×8 at 0.1516 0.9075 0.2162; neighbours 5 N at 2.30–2.53 Å
Ca ×4 at 0.5000 0.8779 0.2500; neighbours 6 N at 2.31–3.06 Å
Ge ×8 at 0.7798 0.1259 0.0794; neighbours 4 N at 1.82–1.96 Å, 1 Ge at 2.53 Å
N ×8 at 0.9501 0.0394 0.1294; neighbours 1 Ge at 1.82 Å, 5 Ca at 2.30–2.56 Å
N ×8 at 0.6516 0.0283 0.1545; neighbours 1 Ge at 1.85 Å, 5 Ca at 2.31–3.10 Å
N ×8 at 0.2731 0.9499 0.0647; neighbours 2 Ge at 1.91–1.96 Å, 4 Ca at 2.50–3.06 Å
Volume 194.9 Å³ per formula unit, formation energy -0.850 eV/atom